## Reaction energies between solids at 0 K (computed, machine-learned potential)

3 Na2O + Ga2Te3 = 3 Na2Te + Ga2O3   -6.47 ± 0.4 eV
2 ScI3 + Y2Se3 = Sc2Se3 + 2 YI3   -1.56 ± 0.4 eV
3 RbF + ScCl3 = 3 RbCl + ScF3   -3.49 ± 0.07 eV